LiX2OF5, X = V, Mn, Fe and Co, space group Cc (No. 9) (computed, machine-learned potential, ±3 kJ/mol per atom)

LiV2OF5: a 6.528 Å; b 6.529 Å; c 18.166 Å; β 90.6 °; formation energy -2647 kJ/mol. LiMn2OF5: a 6.407 Å; b 6.405 Å; c 18.584 Å; β 92.5 °; formation energy -2345 kJ/mol. LiFe2OF5: a 6.532 Å; b 6.532 Å; c 18.030 Å; β 90.0 °; formation energy -2207 kJ/mol. LiCo2OF5: a 6.474 Å; b 6.474 Å; c 17.891 Å; β 90.7 °; formation energy -1883 kJ/mol.